Crystal structures (computed, from a machine-learned potential, ±0.05 eV/atom)

### CaTmRh2
Space group Fm-3m (No. 225), 16 atoms in the conventional cell
Cell: a = 6.715 Å
Ca ×4 at 0.0000 0.0000 0.5000; neighbours 8 Rh at 2.91 Å, 6 Tm at 3.36 Å
Tm ×4 at 0.5000 0.5000 0.0000; neighbours 8 Rh at 2.91 Å, 6 Ca at 3.36 Å, 12 Tm at 4.75 Å
Rh ×8 at 0.7500 0.2500 0.7500; neighbours 4 Tm at 2.91 Å, 4 Ca at 2.91 Å, 6 Rh at 3.36 Å
Volume 75.7 Å³ per formula unit, formation energy −0.568 eV/atom

---

### CsSnF3
Space group P1 (No. 1), 5 atoms in the conventional cell
Cell: a = 4.420 Å, b = 4.534 Å, c = 5.500 Å, α = 84.44 °, β = 89.42 °, γ = 89.61 °
Cs ×1 at 0.9979 0.9668 0.9549; neighbours 9 F at 3.01–3.85 Å
Sn ×1 at 0.5025 0.5093 0.4871; neighbours 5 F at 2.03–2.53 Å
F ×1 at 0.9991 0.4850 0.5703; neighbours 2 Sn at 2.25–2.27 Å, 3 Cs at 3.01–3.85 Å
F ×1 at 0.4956 0.5016 0.8563; neighbours 1 Sn at 2.03 Å, 4 Cs at 3.12–3.29 Å
F ×1 at 0.5050 0.0472 0.5714; neighbours 2 Sn at 2.10–2.53 Å, 2 Cs at 3.04–3.06 Å
Volume 109.7 Å³ per formula unit, formation energy −2.651 eV/atom

---

### AsS
Space group P1 (No. 1), 48 atoms in the conventional cell
Cell: a = 6.692 Å, b = 9.604 Å, c = 19.820 Å, α = 82.43 °, β = 86.12 °, γ = 73.87 °
As ×1 at 0.2214 0.6321 0.4650; neighbours 3 S at 2.30–2.66 Å, 1 As at 2.49 Å
As ×1 at 0.5685 0.5980 0.2853; neighbours 3 As at 2.45–2.55 Å
As ×1 at 0.6108 0.9562 0.9548; neighbours 2 S at 2.26 Å, 1 As at 2.50 Å
As ×1 at 0.5311 0.9918 0.2941; neighbours 1 S at 2.08 Å, 1 As at 2.49 Å
As ×1 at 0.9799 0.5182 0.6396; neighbours 1 S at 2.32 Å, 2 As at 2.46–2.49 Å
As ×1 at 0.1098 0.4105 0.2238; neighbours 1 S at 2.29 Å, 2 As at 2.48 Å
As ×1 at 0.6105 0.2575 0.0223; neighbours 3 S at 2.24–2.34 Å
As ×1 at 0.8420 0.6830 0.7794; neighbours 1 S at 2.26 Å, 2 As at 2.51 Å
As ×1 at 0.0584 0.1632 0.2319; neighbours 1 S at 2.28 Å, 2 As at 2.46–2.48 Å
As ×1 at 0.1534 0.4696 0.8072; neighbours 1 S at 2.28 Å, 2 As at 2.49–2.52 Å
As ×1 at 0.7523 0.4900 0.1795; neighbours 1 S at 2.29 Å, 2 As at 2.48–2.55 Å
As ×1 at 0.7674 0.4370 0.4900; neighbours 1 S at 2.19 Å, 3 As at 2.48–2.54 Å
As ×1 at 0.8073 0.9989 0.8459; neighbours 1 S at 2.28 Å, 3 As at 2.50–2.62 Å
As ×1 at 0.6893 0.0582 0.7193; neighbours 1 S at 2.13 Å, 2 As at 2.53–2.62 Å
As ×1 at 0.8249 0.1713 0.5265; neighbours 2 S at 2.25–2.27 Å, 1 As at 2.49 Å
As ×1 at 0.0968 0.8313 0.7801; neighbours 1 S at 2.25 Å, 2 As at 2.51–2.55 Å
As ×1 at 0.3040 0.0848 0.1375; neighbours 1 S at 2.27 Å, 2 As at 2.46–2.51 Å
As ×1 at 0.8524 0.4608 0.3630; neighbours 1 S at 2.33 Å, 2 As at 2.49–2.54 Å
As ×1 at 0.1599 0.1684 0.0211; neighbours 1 S at 2.26 Å, 2 As at 2.51 Å
As ×1 at 0.7251 0.7875 0.2294; neighbours 1 S at 2.32 Å, 2 As at 2.45–2.49 Å
As ×1 at 0.1143 0.4237 0.5313; neighbours 3 As at 2.46–2.49 Å
As ×1 at 0.1147 0.9364 0.9874; neighbours 2 S at 2.25–2.28 Å, 1 As at 2.51 Å
As ×1 at 0.2995 0.1554 0.7363; neighbours 1 S at 2.30 Å, 2 As at 2.48–2.53 Å
As ×1 at 0.3190 0.4064 0.6952; neighbours 3 As at 2.48 Å
S ×1 at 0.8676 0.2083 0.8704; neighbours 1 S at 2.06 Å, 1 As at 2.28 Å
S ×1 at 0.4244 0.8801 0.3795; neighbours 1 As at 2.08 Å
S ×1 at 0.7576 0.2470 0.3586; neighbours 1 S at 2.06 Å, 1 As at 2.33 Å
S ×1 at 0.8733 0.3596 0.0232; neighbours 2 As at 2.24–2.26 Å
S ×1 at 0.5302 0.1228 0.5010; neighbours 1 S at 2.07 Å, 1 As at 2.25 Å
S ×1 at 0.5347 0.7643 0.9186; neighbours 1 S at 2.06 Å, 1 As at 2.26 Å
S ×1 at 0.5044 0.9767 0.5858; neighbours 2 S at 2.07 Å
S ×1 at 0.3218 0.6318 0.8319; neighbours 2 As at 2.25–2.28 Å
S ×1 at 0.5702 0.3073 0.9043; neighbours 1 S at 2.06 Å, 1 As at 2.34 Å
S ×1 at 0.7331 0.2533 0.1901; neighbours 2 As at 2.28–2.29 Å
S ×1 at 0.5086 0.5722 0.5462; neighbours 2 As at 2.19–2.49 Å
S ×1 at 0.9498 0.8111 0.3089; neighbours 1 S at 2.02 Å, 1 As at 2.32 Å
S ×1 at 0.3168 0.4831 0.1374; neighbours 1 S at 2.07 Å, 1 As at 2.29 Å
S ×1 at 0.0282 0.8092 0.5287; neighbours 1 S at 2.04 Å, 1 As at 2.30 Å
S ×1 at 0.8477 0.8551 0.0360; neighbours 2 As at 2.25 Å
S ×1 at 0.3548 0.7980 0.0627; neighbours 1 S at 2.06 Å, 1 As at 2.28 Å
S ×1 at 0.9866 0.1256 0.4240; neighbours 1 S at 2.06 Å, 1 As at 2.27 Å
S ×1 at 0.7951 0.2492 0.6973; neighbours 1 As at 2.13 Å
S ×1 at 0.2401 0.8622 0.1559; neighbours 1 S at 2.06 Å, 1 As at 2.27 Å
S ×1 at 0.3273 0.4545 0.0353; neighbours 1 S at 2.07 Å, 1 As at 2.30 Å
S ×1 at 0.1062 0.7222 0.6259; neighbours 1 S at 2.04 Å, 1 As at 2.32 Å
S ×1 at 0.8635 0.7242 0.4011; neighbours 1 S at 2.02 Å, 1 As at 2.66 Å
S ×1 at 0.8116 0.6198 0.8928; neighbours 1 S at 2.06 Å, 1 As at 2.26 Å
S ×1 at 0.2336 0.0725 0.6385; neighbours 1 S at 2.07 Å, 1 As at 2.30 Å
Volume 50.5 Å³ per formula unit, formation energy 0.084 eV/atom

---

### H10PN2S3O
Space group P2_1/c (No. 14), 136 atoms in the conventional cell
Cell: a = 6.911 Å, b = 12.604 Å, c = 17.330 Å, β = 96.49 °
P ×4 at 0.7556 0.2496 0.0579; neighbours 3 S at 2.02 Å, 1 P at 2.26 Å
P ×4 at 0.7020 0.2548 0.9269; neighbours 3 S at 2.01–2.03 Å, 1 P at 2.26 Å
H ×4 at 0.9557 0.4147 0.2708; neighbours 1 O at 0.97 Å
H ×4 at 0.9990 0.4041 0.1843; neighbours 1 O at 0.98 Å
H ×4 at 0.5518 0.7098 0.2230; neighbours 1 O at 0.98 Å
H ×4 at 0.5418 0.7226 0.3124; neighbours 1 O at 0.98 Å
H ×4 at 0.7017 0.6315 0.0594; neighbours 1 N at 1.03 Å
H ×4 at 0.7512 0.5388 0.9949; neighbours 1 N at 1.02 Å
H ×4 at 0.7164 0.5008 0.0827; neighbours 1 N at 1.03 Å
H ×4 at 0.9205 0.5706 0.0675; neighbours 1 N at 1.03 Å
H ×4 at 0.8189 0.6529 0.4328; neighbours 1 N at 1.03 Å
H ×4 at 0.8026 0.5175 0.4328; neighbours 1 N at 1.03 Å
H ×4 at 0.7894 0.5876 0.5133; neighbours 1 N at 1.02 Å
H ×4 at 0.6040 0.5922 0.4432; neighbours 1 N at 1.03 Å
H ×4 at 0.5209 0.9219 0.1885; neighbours 1 N at 1.03 Å
H ×4 at 0.4952 0.9332 0.2835; neighbours 1 N at 1.03 Å
H ×4 at 0.5102 0.0441 0.2305; neighbours 1 N at 1.03 Å
H ×4 at 0.7058 0.9650 0.2504; neighbours 1 N at 1.03 Å
H ×4 at 0.0905 0.6743 0.2945; neighbours 1 N at 1.03 Å
H ×4 at 0.0254 0.7222 0.2037; neighbours 1 N at 1.03 Å
H ×4 at 0.9939 0.5936 0.2262; neighbours 1 N at 1.03 Å
H ×4 at 0.8546 0.6866 0.2622; neighbours 1 N at 1.03 Å
S ×4 at 0.0269 0.3080 0.0833; neighbours 1 P at 2.02 Å
S ×4 at 0.5478 0.3414 0.0975; neighbours 1 P at 2.02 Å
S ×4 at 0.7341 0.0968 0.0902; neighbours 1 P at 2.02 Å
S ×4 at 0.8948 0.1508 0.8888; neighbours 1 P at 2.03 Å
S ×4 at 0.4221 0.2106 0.8975; neighbours 1 P at 2.02 Å
S ×4 at 0.7475 0.4055 0.8949; neighbours 1 P at 2.01 Å
N ×4 at 0.7729 0.5610 0.0521; neighbours 4 H at 1.02 Å
N ×4 at 0.7536 0.5873 0.4546; neighbours 4 H at 1.02 Å
N ×4 at 0.5564 0.9665 0.2380; neighbours 4 H at 1.03 Å
N ×4 at 0.9904 0.6705 0.2460; neighbours 4 H at 1.03 Å
O ×4 at 0.0184 0.4500 0.2303; neighbours 2 H at 0.97 Å
O ×4 at 0.5929 0.6775 0.2734; neighbours 2 H at 0.98 Å
Volume 187.5 Å³ per formula unit, formation energy −0.524 eV/atom

---

### Pm3Al
Space group Pm-3m (No. 221), 4 atoms in the conventional cell
Cell: a = 4.786 Å
Pm ×3 at 0.5000 0.0000 0.0000; neighbours 14 Pm at 3.38–4.79 Å, 4 Al at 3.38 Å
Al ×1 at 0.5000 0.5000 0.5000; neighbours 12 Pm at 3.38 Å
Volume 109.6 Å³ per formula unit, formation energy −0.231 eV/atom
Same arrangement of atoms: U3C, Zr3Al, Pa3Al

---

### Sr7CaMn2Fe6O24
Space group Amm2 (No. 38), 80 atoms in the conventional cell
Cell: a = 7.598 Å, b = 10.777 Å, c = 10.777 Å
Sr ×4 at 0.0000 0.2493 0.5000; neighbours 12 O at 2.68–2.70 Å
Sr ×2 at 0.0000 0.0000 0.2509; neighbours 12 O at 2.69–2.72 Å
Sr ×4 at 0.5000 0.2492 0.5000; neighbours 12 O at 2.68–2.72 Å
Sr ×2 at 0.5000 0.0000 0.2508; neighbours 12 O at 2.69–2.71 Å
Sr ×2 at 0.5000 0.0000 0.7492; neighbours 12 O at 2.68–2.70 Å
Ca ×2 at 0.0000 0.0000 0.7472; neighbours 12 O at 2.63–2.71 Å
Mn ×4 at 0.2494 0.0000 0.5005; neighbours 6 O at 1.89 Å
Fe ×4 at 0.2492 0.0000 0.9992; neighbours 6 O at 1.88–1.91 Å
Fe ×8 at 0.2493 0.7507 0.7500; neighbours 6 O at 1.89–1.92 Å
O ×2 at 0.0000 0.0000 0.9983; neighbours 2 Fe at 1.89 Å, 3 Sr at 2.70–2.72 Å, 1 Ca at 2.71 Å
O ×4 at 0.0000 0.7520 0.7501; neighbours 2 Fe at 1.89 Å, 1 Ca at 2.67 Å, 3 Sr at 2.69–2.72 Å
O ×2 at 0.0000 0.0000 0.5027; neighbours 2 Mn at 1.89 Å, 1 Ca at 2.63 Å, 3 Sr at 2.69–2.71 Å
O ×2 at 0.5000 0.0000 0.9991; neighbours 2 Fe at 1.91 Å, 4 Sr at 2.69–2.71 Å
O ×4 at 0.5000 0.7508 0.7500; neighbours 2 Fe at 1.90 Å, 4 Sr at 2.69–2.70 Å
O ×2 at 0.5000 0.0000 0.5010; neighbours 2 Mn at 1.90 Å, 4 Sr at 2.68–2.70 Å
O ×8 at 0.2496 0.3756 0.6237; neighbours 2 Fe at 1.90–1.92 Å, 4 Sr at 2.69 Å
O ×8 at 0.2495 0.1250 0.3758; neighbours 1 Mn at 1.90 Å, 1 Fe at 1.92 Å, 4 Sr at 2.68 Å
O ×8 at 0.2475 0.1230 0.8749; neighbours 2 Fe at 1.88–1.91 Å, 1 Ca at 2.68 Å, 3 Sr at 2.69–2.72 Å
O ×8 at 0.2473 0.8767 0.6260; neighbours 1 Mn at 1.90 Å, 1 Fe at 1.90 Å, 1 Ca at 2.65 Å, 3 Sr at 2.69–2.71 Å
Volume 441.2 Å³ per formula unit, formation energy −2.310 eV/atom

---

### Yb2TlSn
Space group Fm-3m (No. 225), 16 atoms in the conventional cell
Cell: a = 7.615 Å
Yb ×8 at 0.7500 0.7500 0.7500; neighbours 4 Tl at 3.30 Å, 4 Sn at 3.30 Å, 6 Yb at 3.81 Å
Tl ×4 at 0.5000 0.0000 0.0000; neighbours 8 Yb at 3.30 Å
Sn ×4 at 0.0000 0.0000 0.0000; neighbours 8 Yb at 3.30 Å
Volume 110.4 Å³ per formula unit, formation energy −0.611 eV/atom
Same arrangement of atoms: Lu2AuZn, Y2IrAu, LiCa2Hg, MgDy2Al

---

### Na3V2Ge3O12
Space group Ia-3 (No. 206), 160 atoms in the conventional cell
Cell: a = 12.070 Å
Na ×24 at 0.0000 0.2500 0.6270; neighbours 8 O at 2.37–2.53 Å
V ×8 at 0.7500 0.7500 0.7500; neighbours 6 O at 1.92 Å
V ×8 at 0.5000 0.0000 0.0000; neighbours 6 O at 1.87 Å
Ge ×24 at 0.1248 0.0000 0.7500; neighbours 4 O at 1.74–1.77 Å
O ×48 at 0.2014 0.2132 0.6029; neighbours 1 Ge at 1.74 Å, 1 V at 1.92 Å, 2 Na at 2.37–2.49 Å
O ×48 at 0.6450 0.0328 0.0439; neighbours 1 Ge at 1.77 Å, 1 V at 1.87 Å, 2 Na at 2.37–2.53 Å
Volume 219.8 Å³ per formula unit, formation energy −2.142 eV/atom
Same arrangement of atoms: Li3V2Ge3O12

Crystal structures (±0.05 eV per atom)

### Xe
Space group P6_3/mmc (No. 194), 2 atoms in the conventional cell
Cell: a = 4.346 Å, c = 7.135 Å
Xe ×2 at 0.3333 0.6667 0.2500
Volume 58.3 Å³ per formula unit, formation energy 0.00 eV per formula unit

---

### PrDyAl4
Space group F-43m (No. 216), 24 atoms in the conventional cell
Cell: a = 7.910 Å
Pr ×4 at 0.5000 0.0000 0.5000; neighbours 12 Al at 3.28 Å, 4 Dy at 3.43 Å
Dy ×4 at 0.2500 0.7500 0.7500; neighbours 12 Al at 3.28 Å, 4 Pr at 3.43 Å
Al ×16 at 0.8751 0.3751 0.1249; neighbours 6 Al at 2.79 Å, 3 Dy at 3.28 Å, 3 Pr at 3.28 Å
Volume 123.7 Å³ per formula unit, formation energy -3.41 eV per formula unit

---

### Ag2Se
Space group P2_12_12_1 (No. 19), 12 atoms in the conventional cell
Cell: a = 5.171 Å, b = 6.724 Å, c = 6.815 Å
Ag ×4 at 0.1075 0.2878 0.4094; neighbours 3 Se at 2.60–2.76 Å
Ag ×4 at 0.3951 0.9080 0.3038; neighbours 4 Se at 2.69–2.96 Å
Se ×4 at 0.5760 0.0667 0.9686; neighbours 7 Ag at 2.60–2.96 Å
Volume 59.2 Å³ per formula unit, formation energy -0.40 eV per formula unit

---

### LiMn2O4
Space group P6_3mc (No. 186), 28 atoms in the conventional cell
Cell: a = 5.705 Å, c = 9.637 Å
Li ×2 at 0.6667 0.3333 0.3881; neighbours 4 O at 1.90–2.13 Å
Li ×2 at 0.0000 0.0000 0.4979; neighbours 4 O at 1.78–1.87 Å
Mn ×6 at 0.8315 0.6631 0.7154; neighbours 6 O at 1.90–1.92 Å
Mn ×2 at 0.6667 0.3333 0.9940; neighbours 6 O at 2.07–2.19 Å
O ×6 at 0.8438 0.6877 0.1082; neighbours 1 Li at 1.87 Å, 3 Mn at 1.91–2.07 Å
O ×6 at 0.5158 0.4842 0.8268; neighbours 3 Mn at 1.90–2.19 Å, 1 Li at 1.90 Å
O ×2 at 0.6667 0.3333 0.6094; neighbours 3 Mn at 1.92 Å, 1 Li at 2.13 Å
O ×2 at 0.0000 0.0000 0.8134; neighbours 1 Li at 1.78 Å, 3 Mn at 1.91 Å
Volume 67.9 Å³ per formula unit, formation energy -14.45 eV per formula unit

---

### YMo2Fe5Co5
Space group P-1 (No. 2), 13 atoms in the conventional cell
Cell: a = 4.700 Å, b = 6.447 Å, c = 6.463 Å, α = 82.43 °, β = 68.73 °, γ = 69.03 °
Y ×1 at 0.0000 0.0000 0.0000; neighbours 10 Co at 2.98–3.22 Å, 8 Fe at 3.03–3.24 Å, 2 Mo at 3.06 Å, 2 Y at 4.70 Å
Fe ×2 at 0.0008 0.3584 0.6453; neighbours 4 Fe at 2.44–2.61 Å, 5 Co at 2.58–2.67 Å, 4 Mo at 2.87–2.92 Å, 1 Y at 3.03 Å
Fe ×1 at 0.5000 0.5000 0.0000; neighbours 6 Co at 2.35–2.44 Å, 2 Fe at 2.59 Å, 2 Mo at 2.60 Å, 2 Y at 3.24 Å
Fe ×1 at 0.5000 0.0000 0.5000; neighbours 4 Fe at 2.35–2.61 Å, 4 Co at 2.45 Å, 2 Mo at 2.60 Å, 2 Y at 3.23 Å
Fe ×1 at 0.0000 0.0000 0.5000; neighbours 4 Fe at 2.35–2.61 Å, 4 Co at 2.44 Å, 2 Mo at 2.61 Å, 2 Y at 3.23 Å
Co ×2 at 0.4981 0.7856 0.2150; neighbours 5 Fe at 2.44–2.64 Å, 3 Co at 2.46–2.64 Å, 2 Mo at 2.70 Å, 2 Y at 2.98 Å
Co ×2 at 0.2759 0.2243 0.2239; neighbours 5 Fe at 2.43–2.67 Å, 3 Co at 2.44–2.64 Å, 2 Mo at 2.62 Å, 2 Y at 3.02–3.04 Å
Co ×1 at 0.0000 0.5000 0.0000; neighbours 4 Fe at 2.35–2.58 Å, 4 Co at 2.44–2.46 Å, 2 Mo at 2.59 Å, 2 Y at 3.22 Å
Mo ×2 at 0.3575 0.6400 0.6421; neighbours 1 Mo at 2.41 Å, 5 Co at 2.59–2.72 Å, 7 Fe at 2.60–2.92 Å, 1 Y at 3.06 Å
Volume 170.4 Å³ per formula unit, formation energy -0.42 eV per formula unit

---

### MgH30C2S2O18
Space group R-3 (No. 148), 159 atoms in the conventional cell
Cell: a = 9.224 Å, c = 21.005 Å
Mg ×3 at 0.3333 0.6667 0.6667; neighbours 6 O at 2.05 Å
H ×18 at 0.1765 0.3064 0.9468; neighbours 1 O at 0.97 Å
H ×18 at 0.8842 0.5241 0.2386; neighbours 1 O at 0.97 Å
H ×18 at 0.2148 0.6527 0.0605; neighbours 1 C at 1.09 Å
H ×18 at 0.9251 0.5112 0.1291; neighbours 1 O at 0.98 Å
H ×18 at 0.0440 0.4658 0.1663; neighbours 1 O at 0.98 Å
C ×6 at 0.3333 0.6667 0.0445; neighbours 3 H at 1.09 Å, 1 S at 1.76 Å
S ×6 at 0.3333 0.6667 0.9610; neighbours 3 O at 1.46 Å, 1 C at 1.76 Å
O ×18 at 0.8322 0.5297 0.2781; neighbours 2 H at 0.97 Å, 1 Mg at 2.05 Å
O ×18 at 0.1902 0.5078 0.9410; neighbours 1 S at 1.46 Å
O ×18 at 0.9958 0.5393 0.1669; neighbours 2 H at 0.98 Å
Volume 515.9 Å³ per formula unit, formation energy -60.03 eV per formula unit